Crystal structures (calculated, ±1.2 kcal/mol per atom)

### AgSi2N3
Space group Cmc2_1 (No. 36), 24 atoms in the conventional cell
Cell: a = 9.447 Å, b = 5.491 Å, c = 4.903 Å
Si ×8 at 0.6713 0.3487 0.5082; neighbours 4 N at 1.69–1.77 Å
Ag ×4 at 0.0000 0.3612 0.5116; neighbours 5 N at 2.31–2.82 Å
N ×8 at 0.7156 0.3697 0.1598; neighbours 3 Si at 1.76 Å, 1 Ag at 2.51 Å
N ×4 at 0.0000 0.2206 0.0643; neighbours 2 Si at 1.69 Å, 3 Ag at 2.31–2.82 Å
Volume 63.6 Å³ per formula unit, formation energy -107 kcal/mol

### AgTaN2
Space group Pbca (No. 61), 64 atoms in the conventional cell
Cell: a = 5.754 Å, b = 11.528 Å, c = 14.545 Å
Ta ×8 at 0.6475 0.5354 0.3149; neighbours 4 N at 1.93 Å
Ta ×8 at 0.7736 0.7866 0.4387; neighbours 4 N at 1.92–1.96 Å
Ag ×8 at 0.1998 0.4957 0.4339; neighbours 3 N at 2.20–2.50 Å
Ag ×8 at 0.2632 0.7801 0.3088; neighbours 4 N at 2.31–2.50 Å
N ×8 at 0.1026 0.7613 0.4541; neighbours 2 Ta at 1.92 Å, 1 Ag at 2.32 Å
N ×8 at 0.7248 0.9525 0.4189; neighbours 2 Ta at 1.93–1.96 Å, 2 Ag at 2.23–2.50 Å
N ×8 at 0.6639 0.7013 0.3320; neighbours 2 Ta at 1.93 Å, 2 Ag at 2.31–2.50 Å
N ×8 at 0.6716 0.9888 0.2085; neighbours 2 Ta at 1.94 Å, 2 Ag at 2.20–2.48 Å
Volume 60.3 Å³ per formula unit, formation energy -31 kcal/mol

### AgTi2N3
Space group P3_121 (No. 152), 18 atoms in the conventional cell
Cell: a = 3.031 Å, c = 25.754 Å
Ti ×6 at 0.3334 0.0057 0.1153; neighbours 6 N at 1.96–2.19 Å
Ag ×3 at 0.0000 0.3306 0.6667; neighbours 2 N at 2.09 Å
N ×3 at 0.0000 0.3389 0.1667; neighbours 6 Ti at 2.19 Å
N ×6 at 0.3277 0.9944 0.4143; neighbours 3 Ti at 1.96 Å, 1 Ag at 2.09 Å
Volume 68.3 Å³ per formula unit, formation energy -138 kcal/mol